Relaxed crystal structure (calculated, from a machine-learned potential, ±0.05 eV per atom)

PrGa2
Space group P6/mmm (No. 191), 3 atoms in the conventional cell
Cell: a = 4.253 Å, c = 4.241 Å
Pr ×1 at 0.0000 0.0000 0.0000; neighbours 12 Ga at 3.24 Å, 8 Pr at 4.24 Å
Ga ×2 at 0.6667 0.3333 0.5000; neighbours 3 Ga at 2.46 Å, 6 Pr at 3.24 Å
Volume 66.5 Å³ per formula unit, formation energy −2.42 eV per formula unit


Relaxed crystal structures (±5 kJ/mol per atom)

### PrPtGa
Space group Pnma (No. 62), 12 atoms in the conventional cell
Cell: a = 7.098 Å, b = 4.462 Å, c = 7.694 Å
Pr ×4 at 0.0180 0.7500 0.6963; neighbours 6 Pt at 2.95–3.51 Å, 6 Ga at 3.11–3.29 Å, 6 Pr at 3.64–4.46 Å
Ga ×4 at 0.1673 0.7500 0.0756; neighbours 4 Pt at 2.63–2.73 Å, 6 Pr at 3.11–3.29 Å
Pt ×4 at 0.2833 0.7500 0.4015; neighbours 4 Ga at 2.63–2.73 Å, 6 Pr at 2.95–3.51 Å
Volume 60.9 Å³ per formula unit, formation energy −318 kJ/mol

### Pr2Ru3Ga9
Space group Cmcm (No. 63), 56 atoms in the conventional cell
Cell: a = 12.855 Å, b = 7.572 Å, c = 9.755 Å
Pr ×8 at 0.6623 0.8358 0.7500; neighbours 11 Ga at 3.05–3.16 Å, 6 Ru at 3.44–3.53 Å, 3 Pr at 4.17–4.41 Å
Ga ×4 at 0.5000 0.1333 0.7500; neighbours 2 Ru at 2.64 Å, 6 Ga at 2.72 Å, 2 Pr at 3.07 Å
Ga ×16 at 0.3365 0.1741 0.5740; neighbours 3 Ru at 2.56–2.58 Å, 5 Ga at 2.73–3.01 Å, 3 Pr at 3.08–3.16 Å
Ga ×8 at 0.5000 0.3393 0.0567; neighbours 3 Ru at 2.62 Å, 5 Ga at 2.67–2.84 Å, 2 Pr at 3.11 Å
Ga ×8 at 0.3947 0.4450 0.7500; neighbours 2 Ru at 2.63 Å, 6 Ga at 2.71–2.84 Å, 2 Pr at 3.05–3.10 Å
Ru ×8 at 0.6750 0.5000 0.5000; neighbours 8 Ga at 2.56–2.63 Å, 4 Pr at 3.45–3.53 Å
Ru ×4 at 0.5000 0.0000 0.5000; neighbours 8 Ga at 2.58–2.64 Å, 4 Pr at 3.44 Å
Volume 237.4 Å³ per formula unit, formation energy −843 kJ/mol

### Pr9Ga5Se21
Space group R3 (No. 146), 210 atoms in the conventional cell
Cell: a = 17.894 Å, c = 18.937 Å
Pr ×9 at 0.6958 0.1633 0.4166; neighbours 8 Se at 2.93–3.61 Å
Pr ×9 at 0.0239 0.8250 0.7439; neighbours 8 Se at 2.91–3.35 Å
Pr ×9 at 0.0185 0.8187 0.4277; neighbours 9 Se at 2.91–3.99 Å
Pr ×9 at 0.9760 0.1732 0.5869; neighbours 8 Se at 2.93–3.72 Å
Pr ×9 at 0.9755 0.1748 0.2415; neighbours 8 Se at 2.93–3.33 Å
Pr ×9 at 0.3073 0.8443 0.5928; neighbours 8 Se at 2.92–3.92 Å
Ga ×9 at 0.9964 0.6620 0.6129; neighbours 4 Se at 2.36–2.42 Å
Ga ×9 at 0.3273 0.9961 0.4463; neighbours 4 Se at 2.36–2.41 Å
Ga ×3 at 0.0000 0.0000 0.1556; neighbours 6 Se at 2.55–2.73 Å
Ga ×3 at 0.0000 0.0000 0.8806; neighbours 3 Se at 2.33 Å
Ga ×3 at 0.0000 0.0000 0.3771; neighbours 3 Se at 2.33 Å
Ga ×3 at 0.0000 0.0000 0.6566; neighbours 6 Se at 2.56–2.71 Å
Se ×9 at 0.0153 0.8826 0.5772; neighbours 1 Ga at 2.71 Å, 4 Pr at 2.94–3.35 Å
Se ×9 at 0.0140 0.8873 0.2280; neighbours 1 Ga at 2.55 Å, 4 Pr at 2.94–3.99 Å
Se ×9 at 0.3488 0.5467 0.5672; neighbours 1 Ga at 2.33 Å, 4 Pr at 3.04–3.61 Å
Se ×9 at 0.9862 0.1125 0.7307; neighbours 1 Ga at 2.56 Å, 4 Pr at 2.94–3.92 Å
Se ×9 at 0.9893 0.1224 0.3985; neighbours 1 Ga at 2.33 Å, 4 Pr at 3.04–3.72 Å
Se ×9 at 0.6482 0.4496 0.4089; neighbours 1 Ga at 2.73 Å, 4 Pr at 2.93–3.33 Å
Se ×9 at 0.8816 0.6754 0.6638; neighbours 1 Ga at 2.39 Å, 3 Pr at 2.95–3.24 Å
Se ×9 at 0.8842 0.6863 0.3277; neighbours 1 Ga at 2.39 Å, 3 Pr at 2.97–3.18 Å
Se ×9 at 0.2249 0.3547 0.6624; neighbours 1 Ga at 2.42 Å, 3 Pr at 2.91–3.07 Å
Se ×9 at 0.4392 0.9753 0.4944; neighbours 1 Ga at 2.39 Å, 3 Pr at 2.93–3.22 Å
Se ×9 at 0.1177 0.3165 0.4988; neighbours 1 Ga at 2.40 Å, 3 Pr at 2.95–3.14 Å
Se ×9 at 0.7853 0.6568 0.4936; neighbours 1 Ga at 2.41 Å, 4 Pr at 2.93–3.91 Å
Se ×9 at 0.9992 0.6606 0.4881; neighbours 1 Ga at 2.36 Å, 3 Pr at 2.91–2.98 Å
Se ×9 at 0.3360 0.0059 0.6548; neighbours 1 Ga at 2.36 Å, 3 Pr at 2.92–2.99 Å
Volume 875.2 Å³ per formula unit, formation energy −5693 kJ/mol
Same arrangement of atoms: Nd9Ga5Se21, Nd9Ga5S21, La9Ga5Se21

### PrGaSi
Space group I4_1md (No. 109), 12 atoms in the conventional cell
Cell: a = 4.194 Å, c = 14.268 Å
Pr ×4 at 0.0000 0.5000 0.8751; neighbours 6 Si at 3.17–3.20 Å, 6 Ga at 3.17–3.19 Å, 8 Pr at 4.14–4.19 Å
Ga ×4 at 0.0000 0.0000 0.2082; neighbours 3 Si at 2.38–2.41 Å, 6 Pr at 3.17–3.19 Å
Si ×4 at 0.5000 0.0000 0.7917; neighbours 3 Ga at 2.38–2.41 Å, 6 Pr at 3.17–3.20 Å
Volume 62.7 Å³ per formula unit, formation energy −232 kJ/mol
Same arrangement of atoms: GdAlSi, NdGaSi, DyAlSi, LaNiSi

### PrZnGa
Space group P6_3mc (No. 186), 6 atoms in the conventional cell
Cell: a = 4.483 Å, c = 7.449 Å
Pr ×2 at 0.0000 0.0000 0.5005; neighbours 6 Ga at 3.05–3.33 Å, 6 Zn at 3.06–3.33 Å, 8 Pr at 3.72–4.48 Å
Zn ×2 at 0.3333 0.6667 0.7810; neighbours 3 Ga at 2.63 Å, 6 Pr at 3.06–3.33 Å
Ga ×2 at 0.3333 0.6667 0.2184; neighbours 3 Zn at 2.63 Å, 6 Pr at 3.05–3.33 Å
Volume 64.8 Å³ per formula unit, formation energy −186 kJ/mol
Same arrangement of atoms: EuAuBi, SmZnGa, LaZnTl, YbCuBi

### PtGa3
Space group P2_1/m (No. 11), 8 atoms in the conventional cell
Cell: a = 4.944 Å, b = 4.147 Å, c = 6.785 Å, β = 110.58 °
Ga ×2 at 0.7923 0.2500 0.4494; neighbours 4 Pt at 2.56–2.72 Å, 6 Ga at 2.72–2.97 Å
Ga ×2 at 0.5314 0.2500 0.7698; neighbours 5 Ga at 2.48–2.89 Å, 3 Pt at 2.59–3.00 Å
Ga ×2 at 0.1298 0.2500 0.9082; neighbours 5 Ga at 2.48–2.97 Å, 3 Pt at 2.58–2.73 Å
Pt ×2 at 0.7956 0.7500 0.6963; neighbours 10 Ga at 2.56–3.00 Å
Volume 65.1 Å³ per formula unit, formation energy −160 kJ/mol